Crystal structures (calculated, ±0.05 eV/atom)

### KMgBO3
Space group P2_13 (No. 198), 24 atoms in the conventional cell
Cell: a = 6.785 Å
K ×4 at 0.8664 0.3664 0.1336; neighbours 9 O at 2.74–3.47 Å
Mg ×4 at 0.1446 0.6446 0.8554; neighbours 6 O at 2.09–2.13 Å
B ×4 at 0.5930 0.0930 0.4070; neighbours 3 O at 1.37 Å
O ×12 at 0.4595 0.0827 0.2555; neighbours 1 B at 1.37 Å, 2 Mg at 2.09–2.13 Å, 3 K at 2.74–3.47 Å
Volume 78.1 Å³ per formula unit, formation energy -2.754 eV/atom
Same arrangement of atoms: CsCdBO3, RbMgBO3

---

### BaGdCl5
Space group C2/c (No. 15), 28 atoms in the conventional cell
Cell: a = 5.462 Å, b = 19.171 Å, c = 6.787 Å, β = 92.98 °
Ba ×4 at 0.5000 0.1724 0.2500; neighbours 10 Cl at 3.16–3.50 Å
Gd ×4 at 0.5000 0.4226 0.2500; neighbours 8 Cl at 2.73–2.90 Å
Cl ×4 at 0.0000 0.3719 0.2500; neighbours 2 Gd at 2.90 Å, 2 Ba at 3.50 Å
Cl ×8 at 0.2551 0.4671 0.9015; neighbours 2 Gd at 2.73–2.79 Å, 1 Ba at 3.16 Å
Cl ×8 at 0.9927 0.1892 0.0034; neighbours 1 Gd at 2.75 Å, 3 Ba at 3.16–3.26 Å
Volume 177.4 Å³ per formula unit, formation energy -2.798 eV/atom

---

### Pd3Te
Space group Fm-3m (No. 225), 16 atoms in the conventional cell
Cell: a = 6.372 Å
Te ×4 at 0.5000 0.0000 0.0000; neighbours 14 Pd at 2.76–3.19 Å
Pd ×8 at 0.7500 0.2500 0.7500; neighbours 10 Pd at 2.76–3.19 Å, 4 Te at 2.76 Å
Pd ×4 at 0.0000 0.5000 0.5000; neighbours 8 Pd at 2.76 Å, 6 Te at 3.19 Å
Volume 64.7 Å³ per formula unit, formation energy -0.288 eV/atom
Same arrangement of atoms: Yb3Nd, NaRe3, Na3Cu, CaYb3

---

### SiO2
Space group Pm-3n (No. 223), 144 atoms in the conventional cell
Cell: a = 14.238 Å
Si ×48 at 0.1045 0.7268 0.8089; neighbours 4 O at 1.60–1.63 Å
O ×48 at 0.1079 0.8198 0.7427; neighbours 2 Si at 1.62 Å
O ×24 at 0.8487 0.0000 0.2868; neighbours 2 Si at 1.60 Å
O ×24 at 0.1348 0.6348 0.7500; neighbours 2 Si at 1.61 Å
Volume 60.1 Å³ per formula unit, formation energy -3.103 eV/atom

---

### PdSe2
Space group Pbca (No. 61), 12 atoms in the conventional cell
Cell: a = 5.713 Å, b = 5.841 Å, c = 7.772 Å
Pd ×4 at 0.5000 0.0000 0.0000; neighbours 4 Se at 2.43 Å
Se ×8 at 0.6111 0.1181 0.5937; neighbours 1 Se at 2.37 Å, 2 Pd at 2.43 Å
Volume 64.8 Å³ per formula unit, formation energy -0.326 eV/atom

---

### Na14Al4Si9Ge4S3O48
Space group P1 (No. 1), 246 atoms in the conventional cell
Cell: a = 8.608 Å, b = 14.985 Å, c = 21.218 Å, α = 90.60 °, β = 90.09 °, γ = 90.07 °
Na: neighbours 6 to 9 O at 2.27–3.04 Å
Al: neighbours 5 to 6 O at 1.74–2.30 Å
Si: neighbours 4 O at 1.58–1.68 Å
Ge: neighbours 5 to 6 O at 1.75–2.18 Å
S: neighbours 4 O at 1.44–1.51 Å
O: neighbours 0 to 1 Si at 1.58–1.68 Å, 0 to 1 Al at 1.74–2.30 Å, 0 to 3 Na at 2.27–3.04 Å, 0 to 1 S at 1.44–1.51 Å, 0 to 1 Ge at 1.75–2.18 Å
Volume 912.3 Å³ per formula unit, formation energy -2.544 eV/atom

---

### LiMn2B2O6
Space group P-1 (No. 2), 22 atoms in the conventional cell
Cell: a = 5.157 Å, b = 5.694 Å, c = 7.901 Å, α = 102.69 °, β = 90.00 °, γ = 91.92 °
Li ×2 at 0.6574 0.9356 0.2589; neighbours 4 O at 1.89–2.05 Å
Mn ×2 at 0.8315 0.7937 0.5567; neighbours 5 O at 2.01–2.22 Å
Mn ×2 at 0.6900 0.6397 0.9017; neighbours 5 O at 1.92–2.05 Å
B ×2 at 0.1818 0.8550 0.0957; neighbours 3 O at 1.34–1.41 Å
B ×2 at 0.3222 0.6775 0.4073; neighbours 3 O at 1.34–1.40 Å
O ×2 at 0.9227 0.8311 0.0969; neighbours 1 B at 1.34 Å, 1 Li at 1.89 Å, 1 Mn at 2.04 Å
O ×2 at 0.6775 0.9351 0.8188; neighbours 1 B at 1.41 Å, 2 Mn at 1.94–2.21 Å, 1 Li at 2.05 Å
O ×2 at 0.2182 0.8626 0.5260; neighbours 1 B at 1.37 Å, 1 Li at 1.93 Å, 2 Mn at 2.04–2.22 Å
O ×2 at 0.5744 0.6620 0.3651; neighbours 1 B at 1.34 Å, 1 Li at 1.96 Å, 1 Mn at 2.01 Å
O ×2 at 0.1501 0.4988 0.3150; neighbours 1 B at 1.40 Å, 2 Mn at 1.92–2.14 Å
O ×2 at 0.6599 0.3369 0.9739; neighbours 1 B at 1.40 Å, 2 Mn at 1.93–2.05 Å
Volume 113.1 Å³ per formula unit, formation energy -2.365 eV/atom

---

### Er2Fe14Si3
Space group P6_3/mmc (No. 194), 38 atoms in the conventional cell
Cell: a = 8.346 Å, c = 8.201 Å
Er ×2 at 0.0000 0.0000 0.7500; neighbours 18 Fe at 2.89–3.25 Å, 2 Er at 4.10 Å
Er ×2 at 0.6667 0.3333 0.2500; neighbours 14 Fe at 2.93–3.07 Å, 6 Si at 3.16 Å
Fe ×4 at 0.6667 0.3333 0.8912; neighbours 10 Fe at 2.32–2.80 Å, 3 Si at 2.57 Å, 1 Er at 2.94 Å
Fe ×12 at 0.3600 0.0302 0.7500; neighbours 2 Si at 2.43 Å, 9 Fe at 2.50–3.26 Å, 2 Er at 2.89–2.93 Å
Fe ×12 at 0.8320 0.6641 0.0142; neighbours 2 Si at 2.40 Å, 7 Fe at 2.44–2.59 Å, 3 Er at 3.07–3.25 Å
Si ×6 at 0.5000 0.0000 0.0000; neighbours 10 Fe at 2.40–2.57 Å, 2 Er at 3.16 Å
Volume 247.3 Å³ per formula unit, formation energy -0.210 eV/atom
Same arrangement of atoms: Ho2Co14Al3, Y2Fe14Ga3, Tm2Fe14Ga3